Lowest-energy products of mixtures of solids, 0 K (computed, from a machine-learned potential)

FeI2 + PmI3: no products of lower energy found

3 AsF5 + 3 V -> As + 2 AsF3 + 3 VF3
Formation energies (kJ/mol): AsF5 -1275.824; V 0.000; As 0.000; AsF3 -868.970; VF3 -1222.338.
ΔE = 1×(0.000) + 2×(-868.970) + 3×(-1222.338) − 3×(-1275.824) − 3×(0.000) ≈ -1577 ± 40 kJ/mol

MnF4 + ScF3: no products of lower energy found

GaI3 + 3 Rb → Ga + 3 RbI   -185 ± 3 kcal/mol
PaCl5 + AcCl3: no products of lower energy found
GaBr3 + ScBr3: no products of lower energy found
CoF2 + FeF2: no products of lower energy found
2 SiO2 + 5 Na → NaSi + Na4SiO4   -56 ± 5 kcal/mol
CoBr2 + SrBr2: no products of lower energy found
SbCl3 + TlCl3 → TlSbCl6   -8 ± 1.3 kcal/mol
CdCl2 + PdCl2: no products of lower energy found

Solid-state reactions, energies at 0 K

2 GaI3 + Sc2Se3 = Ga2Se3 + 2 ScI3   9 ± 9 kcal/mol
2 KBr + MgI2 = 2 KI + MgBr2   -7 ± 1.2 kcal/mol
3 Ag2Te + Nd2Se3 = 3 Ag2Se + Nd2Te3   50 ± 10 kcal/mol
3 NaCl + K3N = Na3N + 3 KCl   -43 ± 8 kcal/mol

GaI3 + LaBr3 -> GaBr3 + LaI3   63 ± 6 kJ/mol
Rb2S + MgTe -> Rb2Te + MgS   -118 ± 14 kJ/mol
2 Y2Te3 + 3 ZrSe2 -> 2 Y2Se3 + 3 ZrTe2   -66 ± 60 kJ/mol
3 MgCl2 + Nd2O3 -> 3 MgO + 2 NdCl3   -149 ± 20 kJ/mol

Lowest-energy products of mixtures of solids, 0 K

2 GaI3 + 3 Zn ⟶ 2 Ga + 3 ZnI2   -48 ± 5 kcal/mol
DyBr3 + Sn: no products of lower energy found
GeF4 + RhF3: no products of lower energy found
LaBr3 + NiBr2: no products of lower energy found
7 In2Te3 + 3 NiTe ⟶ 2 In7Te10 + Ni3Te4   -8 ± 30 kcal/mol
3 PbCl4 + 4 Sm ⟶ Pb + 2 PbCl2 + 4 SmCl2   -690 ± 9 kcal/mol
CeBr3 + 3 Rb ⟶ Ce + 3 RbBr   -72 ± 3 kcal/mol
PrCl3 + Er: no products of lower energy found

Ga–I compounds (±3 kJ/mol per atom of the compound)

| compound | I per Ga | formation energy per Ga (kJ/mol) | formation energy per I (kJ/mol) |
| --- | --- | --- | --- |
| Ga2I3 | 1.50 | -120 | -80 |
| GaI2 | 2.00 | -158 | -79 |
| GaI3 | 3.00 | -225 | -75 |

2 GaI2 + I2 → 2 GaI3: -134 ± 15 kJ/mol, or -67 per I